# Relaxed crystal structures (computed, ±0.9 kcal/mol per atom)

### LaU2S5
Space group Pna2_1 (No. 33), 32 atoms in the conventional cell
Cell: a = 11.817 Å, b = 7.456 Å, c = 8.148 Å
La ×4 at 0.8249 0.5318 0.4984; neighbours 9 S at 2.92–3.86 Å
U ×4 at 0.9923 0.0702 0.2507; neighbours 8 S at 2.67–3.72 Å
U ×4 at 0.3229 0.9732 0.0006; neighbours 8 S at 2.85–3.05 Å
S ×4 at 0.0973 0.8388 0.0404; neighbours 3 U at 2.67–2.87 Å, 1 La at 2.93 Å
S ×4 at 0.5918 0.6726 0.4593; neighbours 3 U at 2.68–2.85 Å, 2 La at 2.96–3.86 Å
S ×4 at 0.9990 0.4551 0.2515; neighbours 3 U at 2.87–2.97 Å, 2 La at 2.93 Å
S ×4 at 0.2157 0.1917 0.2508; neighbours 4 U at 2.79–3.72 Å, 2 La at 2.92–2.95 Å
S ×4 at 0.8116 0.8337 0.2484; neighbours 3 U at 2.77–3.05 Å, 2 La at 2.99–3.04 Å
Volume 179.5 Å³ per formula unit, formation energy −388 kcal/mol

---

### La4Y11S22
Space group C2/m (No. 12), 74 atoms in the conventional cell
Cell: a = 39.128 Å, b = 3.961 Å, c = 11.364 Å, β = 91.85 °
La ×4 at 0.3956 0.5000 0.4892; neighbours 8 S at 2.94–3.06 Å
La ×4 at 0.1326 0.5000 0.1500; neighbours 8 S at 2.93–3.31 Å
Y ×4 at 0.2023 0.0000 0.4410; neighbours 7 S at 2.70–2.87 Å
Y ×4 at 0.0381 0.5000 0.2289; neighbours 6 S at 2.65–2.77 Å
Y ×4 at 0.3416 0.0000 0.2001; neighbours 6 S at 2.65–2.79 Å
Y ×4 at 0.2362 0.5000 0.1485; neighbours 6 S at 2.65–2.76 Å
Y ×4 at 0.4297 0.5000 0.1408; neighbours 6 S at 2.66–2.76 Å
Y ×2 at 0.0000 0.0000 0.5000; neighbours 6 S at 2.73 Å
S ×4 at 0.4127 0.5000 0.7467; neighbours 2 Y at 2.77 Å, 3 La at 2.93–2.98 Å
S ×4 at 0.3109 0.5000 0.8092; neighbours 3 Y at 2.76–2.87 Å, 2 La at 2.99 Å
S ×4 at 0.2202 0.5000 0.9102; neighbours 4 Y at 2.69–2.76 Å
S ×4 at 0.0575 0.5000 0.0077; neighbours 3 Y at 2.65 Å, 1 La at 3.31 Å
S ×4 at 0.3643 0.5000 0.0488; neighbours 3 Y at 2.73–2.79 Å, 2 La at 3.01 Å
S ×4 at 0.4070 0.0000 0.2886; neighbours 3 Y at 2.72–2.76 Å, 2 La at 3.06 Å
S ×4 at 0.0467 0.5000 0.4687; neighbours 3 Y at 2.73 Å, 2 La at 3.03 Å
S ×4 at 0.1500 0.5000 0.4068; neighbours 2 Y at 2.87 Å, 3 La at 2.94–2.97 Å
S ×4 at 0.3311 0.5000 0.3494; neighbours 3 Y at 2.65–2.75 Å, 1 La at 2.94 Å
S ×4 at 0.4919 0.5000 0.2595; neighbours 4 Y at 2.71–2.74 Å
S ×4 at 0.2452 0.5000 0.3809; neighbours 4 Y at 2.65–2.83 Å
Volume 880.1 Å³ per formula unit, formation energy −2109 kcal/mol

---

### LaYS3
Space group P2_1/m (No. 11), 40 atoms in the conventional cell
Cell: a = 11.039 Å, b = 3.997 Å, c = 21.616 Å, β = 101.46 °
La ×2 at 0.6974 0.7500 0.7662; neighbours 8 S at 2.90–3.51 Å
La ×2 at 0.0907 0.7500 0.8645; neighbours 8 S at 2.86–3.32 Å
La ×2 at 0.3084 0.7500 0.7337; neighbours 8 S at 2.92–2.99 Å
La ×2 at 0.2008 0.7500 0.5371; neighbours 8 S at 2.91–3.14 Å
Y ×2 at 0.4469 0.7500 0.4165; neighbours 6 S at 2.62–2.80 Å
Y ×2 at 0.0298 0.7500 0.3507; neighbours 6 S at 2.65–2.81 Å
Y ×2 at 0.1802 0.7500 0.0463; neighbours 7 S at 2.72–2.92 Å
Y ×2 at 0.5231 0.7500 0.0877; neighbours 7 S at 2.73–2.94 Å
S ×2 at 0.9149 0.7500 0.0361; neighbours 3 Y at 2.74–2.89 Å, 2 La at 2.94 Å
S ×2 at 0.7941 0.7500 0.3648; neighbours 1 Y at 2.68 Å, 4 La at 2.91–2.98 Å
S ×2 at 0.2545 0.7500 0.3234; neighbours 2 Y at 2.62–2.66 Å, 2 La at 2.90 Å
S ×2 at 0.3617 0.7500 0.9645; neighbours 4 Y at 2.73–2.92 Å, 1 La at 3.32 Å
S ×2 at 0.4938 0.7500 0.2199; neighbours 1 Y at 2.94 Å, 4 La at 2.97–2.98 Å
S ×2 at 0.7486 0.7500 0.1732; neighbours 1 Y at 2.79 Å, 4 La at 2.90–2.99 Å
S ×2 at 0.1246 0.7500 0.1634; neighbours 1 Y at 2.72 Å, 4 La at 3.00–3.07 Å
S ×2 at 0.6441 0.7500 0.5142; neighbours 3 Y at 2.71–2.80 Å, 2 La at 2.98 Å
S ×2 at 0.9422 0.7500 0.5559; neighbours 2 Y at 2.81 Å, 3 La at 2.96–3.04 Å
S ×2 at 0.0366 0.7500 0.7297; neighbours 2 Y at 2.65 Å, 2 La at 2.86–2.98 Å
S ×2 at 0.4533 0.7500 0.6348; neighbours 2 Y at 2.63 Å, 3 La at 2.92–3.51 Å
S ×2 at 0.6566 0.7500 0.9009; neighbours 4 Y at 2.78–2.86 Å, 1 La at 3.03 Å
Volume 116.9 Å³ per formula unit, formation energy −286 kcal/mol

---

### LaYbS3
Space group Cmcm (No. 63), 20 atoms in the conventional cell
Cell: a = 3.914 Å, b = 12.604 Å, c = 9.481 Å
La ×4 at 0.0000 0.2465 0.2500; neighbours 8 S at 2.83–3.23 Å
Yb ×4 at 0.5000 0.0000 0.5000; neighbours 6 S at 2.59–2.71 Å
S ×4 at 0.0000 0.4162 0.7500; neighbours 2 Yb at 2.59 Å, 2 La at 2.83 Å
S ×8 at 0.5000 0.3586 0.0608; neighbours 2 Yb at 2.71 Å, 3 La at 3.01–3.23 Å
Volume 116.9 Å³ per formula unit, formation energy −267 kcal/mol

* * *

# Relaxed crystal structures (±0.05 eV per atom)

### La2Sb
Space group I4/mmm (No. 139), 12 atoms in the conventional cell
Cell: a = 4.610 Å, c = 18.071 Å
La ×4; neighbours 5 Sb at 3.30–3.35 Å, 12 La at 3.98–4.61 Å
La ×4; neighbours 12 La at 3.26–4.61 Å, 4 Sb at 3.39 Å
Sb ×4; neighbours 9 La at 3.30–3.39 Å
Volume 96.0 Å³ per formula unit, formation energy -3.15 eV per formula unit
Same arrangement of atoms: Ce2Sb, La2Bi, Pr2Bi, Sm2Sb

### LaSb2
Space group Cmce (No. 64), 24 atoms in the conventional cell
Cell: a = 6.285 Å, b = 6.156 Å, c = 18.523 Å
La ×8; neighbours 9 Sb at 3.19–3.50 Å, 5 La at 4.40–4.43 Å
Sb ×8; neighbours 1 Sb at 2.81 Å, 5 La at 3.19–3.50 Å
Sb ×8; neighbours 4 Sb at 3.08–3.14 Å, 4 La at 3.35–3.43 Å
Volume 89.6 Å³ per formula unit, formation energy -3.07 eV per formula unit

### LaScSb
Space group I4/mmm (No. 139), 12 atoms in the conventional cell
Cell: a = 4.487 Å, c = 16.644 Å
La ×4; neighbours 5 Sb at 3.29–3.36 Å, 4 Sc at 3.68 Å, 8 La at 4.03–4.49 Å
Sc ×4; neighbours 4 Sb at 3.03 Å, 4 Sc at 3.17 Å, 4 La at 3.68 Å
Sb ×4; neighbours 4 Sc at 3.03 Å, 5 La at 3.29–3.36 Å
Volume 83.8 Å³ per formula unit, formation energy -3.06 eV per formula unit
Same arrangement of atoms: NdScSb, YTiGe, LaScGe, GdTiGe

### LaSbSe
Space group Pnma (No. 62), 12 atoms in the conventional cell
Cell: a = 18.380 Å, b = 4.225 Å, c = 4.243 Å
La ×4; neighbours 5 Se at 3.06 Å, 4 Sb at 3.42–3.45 Å
Sb ×4; neighbours 4 Sb at 2.90–3.09 Å, 4 La at 3.42–3.45 Å
Se ×4; neighbours 5 La at 3.06 Å
Volume 82.4 Å³ per formula unit, formation energy -5.19 eV per formula unit

### LaSbTe
Space group P2_1/m (No. 11), 6 atoms in the conventional cell
Cell: a = 4.386 Å, b = 4.358 Å, c = 9.583 Å, β = 90.70 °
La ×2; neighbours 5 Te at 3.23–3.34 Å, 4 Sb at 3.40–3.45 Å, 4 La at 4.36–4.39 Å
Sb ×2; neighbours 4 Sb at 2.94–3.25 Å, 4 La at 3.40–3.45 Å
Te ×2; neighbours 5 La at 3.23–3.34 Å
Volume 91.6 Å³ per formula unit, formation energy -4.42 eV per formula unit

### La3TiSb5
Space group P6_3/mcm (No. 193), 18 atoms in the conventional cell
Cell: a = 9.505 Å, c = 6.228 Å
La ×6; neighbours 9 Sb at 3.20–3.49 Å, 10 La at 3.83–5.13 Å, 2 Ti at 3.95 Å
Ti ×2; neighbours 6 Sb at 2.84 Å, 2 Ti at 3.11 Å, 6 La at 3.95 Å
Sb ×4; neighbours 2 Sb at 3.11 Å, 6 La at 3.35 Å
Sb ×6; neighbours 2 Ti at 2.84 Å, 5 La at 3.20–3.49 Å
Volume 243.6 Å³ per formula unit, formation energy -10.38 eV per formula unit
Same arrangement of atoms: U3TiSn5, U3VSb5, Ce3ZrSb5, Pr3TiSb5

### La2ZnSb4
Space group P-4m2 (No. 115), 7 atoms in the conventional cell
Cell: a = 4.363 Å, c = 10.270 Å
La ×2; neighbours 9 Sb at 3.26–4.09 Å, 2 Zn at 3.37 Å, 4 La at 4.36 Å
Zn ×1; neighbours 4 Sb at 2.66 Å, 4 La at 3.37 Å
Sb ×2; neighbours 2 Zn at 2.66 Å, 5 La at 3.26–4.09 Å
Sb ×1; neighbours 4 Sb at 3.09 Å, 4 La at 3.37 Å
Sb ×1; neighbours 4 Sb at 3.09 Å, 4 La at 3.37 Å
Volume 195.5 Å³ per formula unit, formation energy -6.57 eV per formula unit
Same arrangement of atoms: Nd2ZnSb4, La2ZnBi4, Pr2ZnBi4, Tb2ZnSb4

### La3Sc
Space group I4/mmm (No. 139), 8 atoms in the conventional cell
Cell: a = 5.122 Å, c = 10.244 Å
La ×4; neighbours 14 La at 3.62–5.12 Å, 4 Sc at 3.62 Å
La ×2; neighbours 12 La at 3.62–5.12 Å, 4 Sc at 3.62 Å
Sc ×2; neighbours 12 La at 3.62 Å
Volume 134.4 Å³ per formula unit, formation energy 0.22 eV per formula unit
Same arrangement of atoms: Ac3Zn, Sm3Zr, Ce3Hf